# Crystal structures (computed, ±0.05 eV per atom)

### Na2CaMnAl2H2P2O10F4
Space group P-1 (No. 2), 24 atoms in the conventional cell
Cell: a = 5.415 Å, b = 6.800 Å, c = 7.111 Å, α = 89.64 °, β = 89.34 °, γ = 70.90 °
Na ×2 at 0.5294 0.9563 0.2386; neighbours 4 F at 2.29–2.48 Å, 5 O at 2.35–2.94 Å
Ca ×1 at 0.5000 0.5000 0.5000; neighbours 2 F at 2.27 Å, 6 O at 2.38–3.04 Å
Mn ×1 at 0.5000 0.5000 0.0000; neighbours 2 F at 2.15 Å, 4 O at 2.16–2.24 Å
Al ×1 at 0.0000 0.0000 0.5000; neighbours 2 F at 1.83 Å, 4 O at 1.88 Å
Al ×1 at 0.0000 0.0000 0.0000; neighbours 2 F at 1.84 Å, 4 O at 1.84–1.88 Å
P ×2 at 0.0380 0.3679 0.2405; neighbours 4 O at 1.53 Å
H ×2 at 0.0377 0.7654 0.2501; neighbours 1 O at 0.97 Å
O ×2 at 0.9774 0.9170 0.2511; neighbours 1 H at 0.97 Å, 2 Al at 1.88 Å, 1 Na at 2.35 Å
O ×2 at 0.7530 0.5134 0.2278; neighbours 1 P at 1.54 Å, 1 Mn at 2.16 Å, 1 Ca at 2.38 Å, 1 Na at 2.86 Å
O ×2 at 0.0685 0.2433 0.4246; neighbours 1 P at 1.54 Å, 1 Al at 1.88 Å, 1 Na at 2.92 Å, 1 Ca at 3.04 Å
O ×2 at 0.8907 0.7834 0.9248; neighbours 1 P at 1.53 Å, 1 Al at 1.84 Å, 2 Na at 2.66–2.94 Å
O ×2 at 0.2315 0.4906 0.2391; neighbours 1 P at 1.54 Å, 1 Mn at 2.24 Å, 1 Ca at 2.38 Å
F ×2 at 0.6488 0.1462 0.5006; neighbours 1 Al at 1.83 Å, 1 Ca at 2.27 Å, 2 Na at 2.29–2.48 Å
F ×2 at 0.3442 0.8338 0.9905; neighbours 1 Al at 1.84 Å, 1 Mn at 2.15 Å, 2 Na at 2.33–2.40 Å
Volume 247.4 Å³ per formula unit, formation energy -70.01 eV per formula unit

### NaCaAlH2OF6
Space group C2/c (No. 15), 96 atoms in the conventional cell
Cell: a = 12.044 Å, b = 10.350 Å, c = 9.807 Å, β = 127.49 °
Na ×8 at 0.3846 0.1203 0.0059; neighbours 9 F at 2.31–2.85 Å
Ca ×4 at 0.5000 0.5774 0.7500; neighbours 6 F at 2.32–2.37 Å, 2 O at 2.52 Å
Ca ×4 at 0.0000 0.6827 0.7500; neighbours 6 F at 2.30–2.37 Å, 2 O at 2.45 Å
Al ×8 at 0.7225 0.1237 0.2553; neighbours 6 F at 1.78–1.83 Å
H ×8 at 0.1221 0.8906 0.0356; neighbours 1 O at 0.97 Å
H ×8 at 0.7024 0.3836 0.9598; neighbours 1 O at 0.97 Å
O ×8 at 0.1093 0.8764 0.9290; neighbours 2 H at 0.97 Å, 2 Ca at 2.45–2.52 Å
F ×8 at 0.1630 0.7510 0.7155; neighbours 1 Al at 1.78 Å, 1 Ca at 2.30 Å, 1 Na at 2.32 Å
F ×8 at 0.9122 0.2601 0.8027; neighbours 1 Al at 1.81 Å, 1 Na at 2.34 Å, 1 Ca at 2.37 Å
F ×8 at 0.7990 0.1344 0.4795; neighbours 1 Al at 1.80 Å, 2 Na at 2.31–2.69 Å, 1 Ca at 2.33 Å
F ×8 at 0.6493 0.1075 0.0294; neighbours 1 Al at 1.83 Å, 1 Ca at 2.31 Å, 1 Na at 2.38 Å
F ×8 at 0.8454 0.0006 0.7972; neighbours 1 Al at 1.81 Å, 1 Ca at 2.32 Å, 1 Na at 2.83 Å
F ×8 at 0.1023 0.4988 0.7229; neighbours 1 Al at 1.80 Å, 1 Ca at 2.37 Å, 3 Na at 2.48–2.85 Å
Volume 121.2 Å³ per formula unit, formation energy -38.24 eV per formula unit

### NaCaAlHPO5F2
Space group P2_1/m (No. 11), 24 atoms in the conventional cell
Cell: a = 5.486 Å, b = 7.205 Å, c = 6.833 Å, β = 107.76 °
Na ×2 at 0.4809 0.2500 0.9748; neighbours 4 F at 2.33–2.41 Å, 3 O at 2.39–2.76 Å
Ca ×2 at 0.5000 0.5000 0.5000; neighbours 2 F at 2.28 Å, 4 O at 2.31–2.35 Å
Al ×2 at 0.0000 0.5000 0.0000; neighbours 2 F at 1.84 Å, 4 O at 1.86–1.91 Å
P ×2 at 0.9613 0.2500 0.3658; neighbours 4 O at 1.53 Å
H ×2 at 0.9780 0.2500 0.7699; neighbours 1 O at 0.97 Å
O ×4 at 0.9108 0.4234 0.2288; neighbours 1 P at 1.53 Å, 1 Al at 1.86 Å, 1 Na at 2.76 Å
O ×2 at 0.2379 0.2500 0.5074; neighbours 1 P at 1.53 Å, 2 Ca at 2.31 Å
O ×2 at 0.7703 0.2500 0.4893; neighbours 1 P at 1.53 Å, 2 Ca at 2.35 Å
O ×2 at 0.0295 0.2500 0.9192; neighbours 1 H at 0.97 Å, 2 Al at 1.91 Å, 1 Na at 2.39 Å
F ×4 at 0.3416 0.4993 0.1500; neighbours 1 Al at 1.84 Å, 1 Ca at 2.28 Å, 2 Na at 2.33–2.41 Å
Volume 128.6 Å³ per formula unit, formation energy -36.68 eV per formula unit

### Ca3Al2H6SO8F8
Space group C2/c (No. 15), 112 atoms in the conventional cell
Cell: a = 13.906 Å, b = 8.565 Å, c = 9.908 Å, β = 94.11 °
Ca ×4 at 0.0000 0.0280 0.2500; neighbours 4 F at 2.25–2.30 Å, 4 O at 2.58–2.61 Å
Ca ×8 at 0.7474 0.7182 0.1929; neighbours 5 F at 2.30–2.39 Å, 3 O at 2.46–2.52 Å
Al ×8 at 0.2987 0.6005 0.9874; neighbours 4 F at 1.76–1.84 Å, 2 O at 1.87 Å
H ×8 at 0.8699 0.6379 0.4301; neighbours 1 O at 0.97 Å
H ×8 at 0.0525 0.3647 0.1270; neighbours 1 O at 0.98 Å
H ×8 at 0.0629 0.2372 0.0189; neighbours 1 O at 0.97 Å
S ×4 at 0.0000 0.3431 0.7500; neighbours 4 O at 1.46–1.49 Å
O ×8 at 0.8082 0.6893 0.4369; neighbours 1 H at 0.97 Å, 2 Al at 1.87 Å, 1 Ca at 2.52 Å
O ×8 at 0.0726 0.2563 0.1153; neighbours 2 H at 0.97 Å, 2 Ca at 2.52–2.61 Å
O ×8 at 0.9656 0.5599 0.3579; neighbours 1 S at 1.46 Å
O ×8 at 0.9219 0.2392 0.6912; neighbours 1 S at 1.49 Å, 2 Ca at 2.46–2.58 Å
F ×8 at 0.3595 0.3802 0.6534; neighbours 1 Al at 1.80 Å, 2 Ca at 2.25–2.36 Å
F ×8 at 0.7638 0.4412 0.1789; neighbours 1 Al at 1.84 Å, 2 Ca at 2.30–2.39 Å
F ×8 at 0.2659 0.4014 0.0242; neighbours 1 Al at 1.81 Å, 2 Ca at 2.32–2.38 Å
F ×8 at 0.4095 0.4530 0.4245; neighbours 1 Al at 1.76 Å, 1 Ca at 2.30 Å
Volume 294.3 Å³ per formula unit, formation energy -77.87 eV per formula unit

### Ca4AlH24SiSO16F13
Space group C2/c (No. 15), 240 atoms in the conventional cell
Cell: a = 16.547 Å, b = 16.512 Å, c = 11.587 Å, β = 134.39 °
Ca ×8 at 0.1698 0.5462 0.9193; neighbours 6 F at 2.28–3.02 Å, 3 O at 2.38–2.44 Å
Ca ×8 at 0.5019 0.2134 0.9166; neighbours 6 F at 2.29–2.98 Å, 3 O at 2.37–2.42 Å
Al ×4 at 0.2500 0.2500 0.5000; neighbours 6 F at 1.79 Å
Si ×4 at 0.0000 0.5000 0.5000; neighbours 6 F at 1.68 Å
H ×8 at 0.1664 0.3802 0.0401; neighbours 1 O at 0.97 Å
H ×8 at 0.1389 0.8627 0.0601; neighbours 1 O at 0.97 Å
H ×8 at 0.5960 0.1488 0.2448; neighbours 1 O at 0.96 Å
H ×8 at 0.3823 0.6109 0.2207; neighbours 1 O at 0.97 Å
H ×8 at 0.2346 0.9729 0.7081; neighbours 1 O at 0.96 Å
H ×8 at 0.2803 0.2740 0.7851; neighbours 1 O at 0.97 Å
H ×8 at 0.2638 0.3771 0.0488; neighbours 1 O at 0.97 Å
H ×8 at 0.5484 0.3813 0.0642; neighbours 1 O at 0.97 Å
H ×8 at 0.5971 0.2422 0.2525; neighbours 1 O at 0.97 Å
H ×8 at 0.4045 0.5183 0.2549; neighbours 1 O at 0.97 Å
H ×8 at 0.1341 0.9749 0.5227; neighbours 1 O at 0.97 Å
H ×8 at 0.3596 0.2817 0.9709; neighbours 1 O at 0.97 Å
S ×4 at 0.5000 0.3813 0.2500; neighbours 4 O at 1.48 Å
O ×8 at 0.1929 0.4042 0.9955; neighbours 2 H at 0.97 Å, 1 Ca at 2.44 Å
O ×8 at 0.5648 0.3475 0.0142; neighbours 2 H at 0.97 Å, 1 Ca at 2.37 Å
O ×8 at 0.5894 0.1971 0.1917; neighbours 2 H at 0.96 Å, 1 Ca at 2.42 Å
O ×8 at 0.3452 0.5590 0.1938; neighbours 2 H at 0.97 Å, 1 Ca at 2.38 Å
O ×8 at 0.2102 0.9955 0.6111; neighbours 2 H at 0.96 Å, 1 Ca at 2.40 Å
O ×8 at 0.3479 0.2520 0.8878; neighbours 2 H at 0.97 Å, 1 Ca at 2.41 Å
O ×8 at 0.6020 0.3298 0.3535; neighbours 1 S at 1.48 Å
O ×8 at 0.4984 0.4330 0.3524; neighbours 1 S at 1.48 Å
F ×4 at 0.5000 0.1242 0.7500; neighbours 4 Ca at 2.39–2.41 Å
F ×8 at 0.4610 0.9726 0.8270; neighbours 1 Si at 1.68 Å, 1 Ca at 2.38 Å
F ×8 at 0.6099 0.2827 0.8233; neighbours 1 Al at 1.79 Å, 2 Ca at 2.29–2.89 Å
F ×8 at 0.1156 0.5445 0.0603; neighbours 1 Si at 1.68 Å, 1 Ca at 2.35 Å
F ×8 at 0.6904 0.1943 0.0594; neighbours 1 Al at 1.80 Å, 2 Ca at 2.31–2.82 Å
F ×8 at 0.4286 0.0872 0.9122; neighbours 1 Si at 1.68 Å, 2 Ca at 2.39–3.02 Å
F ×8 at 0.2717 0.1621 0.6103; neighbours 1 Al at 1.80 Å, 2 Ca at 2.28–2.98 Å
Volume 565.6 Å³ per formula unit, formation energy -127.45 eV per formula unit

### KCaAl2F9
Space group C222_1 (No. 20), 156 atoms in the conventional cell
Cell: a = 7.110 Å, b = 12.213 Å, c = 22.467 Å
K ×4 at 0.0000 0.4893 0.2500; neighbours 10 F at 2.67–3.03 Å
K ×8 at 0.9826 0.5234 0.0835; neighbours 10 F at 2.71–3.03 Å
Ca ×8 at 0.2445 0.2436 0.8333; neighbours 8 F at 2.19–2.86 Å
Ca ×4 at 0.0177 0.0000 0.5000; neighbours 8 F at 2.16–2.81 Å
Al ×8 at 0.7431 0.2405 0.8365; neighbours 6 F at 1.77–1.86 Å
Al ×8 at 0.7713 0.7485 0.5034; neighbours 6 F at 1.77–1.85 Å
Al ×8 at 0.0040 0.0086 0.3300; neighbours 6 F at 1.76–1.83 Å
F ×8 at 0.9935 0.0384 0.0936; neighbours 1 Al at 1.76 Å, 1 Ca at 2.16 Å
F ×8 at 0.7775 0.0516 0.6648; neighbours 1 Al at 1.77 Å, 1 Ca at 2.35 Å, 2 K at 2.76–2.79 Å
F ×8 at 0.2314 0.9331 0.6785; neighbours 1 Al at 1.78 Å, 1 Ca at 2.34 Å, 2 K at 2.67–3.00 Å
F ×8 at 0.9781 0.2294 0.0116; neighbours 2 Al at 1.81 Å, 1 Ca at 2.81 Å
F ×8 at 0.1855 0.2801 0.9271; neighbours 1 Al at 1.78 Å, 1 Ca at 2.19 Å, 1 K at 2.81 Å
F ×4 at 0.0000 0.0189 0.7500; neighbours 2 Al at 1.83 Å
F ×8 at 0.2836 0.8933 0.4801; neighbours 1 Al at 1.77 Å, 1 Ca at 2.34 Å, 2 K at 2.71–3.03 Å
F ×8 at 0.9630 0.6661 0.6454; neighbours 1 Al at 1.77 Å, 1 Ca at 2.33 Å, 2 K at 2.73–3.03 Å
F ×8 at 0.2518 0.1088 0.9903; neighbours 1 Al at 1.78 Å, 1 Ca at 2.34 Å, 2 K at 2.84–2.86 Å
F ×8 at 0.9004 0.1257 0.8477; neighbours 2 Al at 1.81 Å, 1 Ca at 2.86 Å
F ×8 at 0.7341 0.2231 0.4164; neighbours 2 Al at 1.85 Å, 1 K at 2.88 Å
F ×8 at 0.0547 0.3213 0.6776; neighbours 1 Al at 1.77 Å, 1 Ca at 2.34 Å, 2 K at 2.85 Å
F ×8 at 0.2789 0.8002 0.2610; neighbours 1 Al at 1.78 Å, 1 Ca at 2.20 Å, 1 K at 2.80 Å
F ×8 at 0.0923 0.8558 0.8181; neighbours 2 Al at 1.81 Å, 1 Ca at 2.85 Å
Volume 162.6 Å³ per formula unit, formation energy -50.76 eV per formula unit

### LiCaAlF6
Space group P-31c (No. 163), 18 atoms in the conventional cell
Cell: a = 4.970 Å, c = 9.618 Å
Li ×2 at 0.3333 0.6667 0.2500; neighbours 6 F at 1.99 Å
Ca ×2 at 0.0000 0.0000 0.0000; neighbours 6 F at 2.27 Å
Al ×2 at 0.6667 0.3333 0.2500; neighbours 6 F at 1.80 Å
F ×12 at 0.3761 0.0288 0.1435; neighbours 1 Al at 1.80 Å, 1 Li at 1.99 Å, 1 Ca at 2.27 Å
Volume 102.9 Å³ per formula unit, formation energy -35.20 eV per formula unit

### Ca6Al2NF
Space group Fm-3m (No. 225), 40 atoms in the conventional cell
Cell: a = 9.810 Å
Ca ×24 at 0.2585 0.0000 0.0000; neighbours 1 N at 2.37 Å, 1 F at 2.54 Å, 4 Ca at 3.35 Å, 4 Al at 3.47 Å
Al ×8 at 0.7500 0.7500 0.7500; neighbours 12 Ca at 3.47 Å
N ×4 at 0.5000 0.5000 0.5000; neighbours 6 Ca at 2.37 Å
F ×4 at 0.5000 0.0000 0.5000; neighbours 6 Ca at 2.54 Å
Volume 236.1 Å³ per formula unit, formation energy -9.59 eV per formula unit